## Relaxed crystal structure (calculated, from a machine-learned potential, ±5 kJ/mol per atom)

### Al2InN3
Space group Cmc2_1 (No. 36), 24 atoms in the conventional cell
Cell: a = 9.728 Å, b = 5.594 Å, c = 5.185 Å
Al ×8; neighbours 4 N at 1.89 Å
In ×4; neighbours 5 N at 2.15–3.02 Å
N ×8; neighbours 3 Al at 1.89 Å, 1 In at 2.15 Å
N ×4; neighbours 2 Al at 1.89 Å, 3 In at 2.16–3.02 Å
Volume 70.5 Å³ per formula unit, formation energy -632 kJ/mol